# Crystal structures (computed, ±0.05 eV per atom)

### Li2Cu3MnO8
Space group R-3m (No. 166), 42 atoms in the conventional cell
Cell: a = 5.779 Å, c = 14.030 Å
Li ×6 at 0.0000 0.0000 0.1258; neighbours 4 O at 1.94 Å
Mn ×3 at 0.0000 0.0000 0.5000; neighbours 6 O at 1.89 Å
Cu ×9 at 0.1667 0.8333 0.3333; neighbours 6 O at 1.93–1.97 Å
O ×6 at 0.0000 0.0000 0.2641; neighbours 3 Cu at 1.93 Å, 1 Li at 1.94 Å
O ×18 at 0.8511 0.7022 0.4171; neighbours 1 Mn at 1.89 Å, 1 Li at 1.94 Å, 2 Cu at 1.97 Å
Volume 135.3 Å³ per formula unit, formation energy -15.88 eV per formula unit
Same arrangement of atoms: Mg2ScMo3S8, Mg2Fe3WS8, Mg2Ga3MoS8, Mg2Dy3MoS8

### Mo3Al2Si4
Space group C2 (No. 5), 18 atoms in the conventional cell
Cell: a = 4.679 Å, b = 8.136 Å, c = 6.542 Å, β = 90.27 °
Al ×4 at 0.2566 0.4171 0.6619; neighbours 5 Si at 2.54–2.74 Å, 5 Mo at 2.60–2.74 Å
Si ×2 at 0.0000 0.1596 0.0000; neighbours 5 Mo at 2.52–2.78 Å, 3 Si at 2.55–2.59 Å
Si ×4 at 0.2469 0.0840 0.6670; neighbours 4 Al at 2.54–2.74 Å, 1 Si at 2.55 Å, 5 Mo at 2.56–2.74 Å
Si ×2 at 0.5000 0.3414 0.0000; neighbours 5 Mo at 2.55–2.77 Å, 2 Al at 2.56 Å, 1 Si at 2.59 Å
Mo ×4 at 0.7510 0.2476 0.6759; neighbours 6 Si at 2.52–2.74 Å, 4 Al at 2.60–2.74 Å, 4 Mo at 3.15–3.28 Å
Mo ×2 at 0.5000 0.0014 0.0000; neighbours 8 Si at 2.56–2.78 Å, 2 Al at 2.61 Å, 4 Mo at 3.15–3.18 Å
Volume 124.5 Å³ per formula unit, formation energy -3.91 eV per formula unit

### Na4InHfSi2PO12
Space group Cc (No. 9), 84 atoms in the conventional cell
Cell: a = 15.396 Å, b = 9.149 Å, c = 9.052 Å, β = 124.66 °
Na ×4 at 0.1765 0.9242 0.6150; neighbours 7 O at 2.40–2.98 Å
Na ×4 at 0.0273 0.3805 0.2324; neighbours 7 O at 2.34–2.98 Å
Na ×4 at 0.3183 0.4471 0.8906; neighbours 7 O at 2.43–2.91 Å
Na ×4 at 0.2626 0.2474 0.5156; neighbours 6 O at 2.37–2.56 Å
Hf ×4 at 0.1047 0.2520 0.6511; neighbours 6 O at 2.02–2.17 Å
In ×4 at 0.3931 0.2551 0.3415; neighbours 6 O at 2.04–2.27 Å
Si ×4 at 0.9989 0.0508 0.2521; neighbours 4 O at 1.61–1.64 Å
Si ×4 at 0.1494 0.5963 0.5412; neighbours 4 O at 1.60–1.64 Å
P ×4 at 0.3458 0.0992 0.9588; neighbours 4 O at 1.52–1.55 Å
O ×4 at 0.3231 0.1323 0.0983; neighbours 1 P at 1.52 Å, 1 In at 2.14 Å, 1 Na at 2.40 Å
O ×4 at 0.4186 0.4591 0.2760; neighbours 1 Si at 1.61 Å, 1 In at 2.06 Å, 2 Na at 2.45–2.91 Å
O ×4 at 0.5356 0.1511 0.4844; neighbours 1 Si at 1.60 Å, 1 In at 2.04 Å, 1 Na at 2.34 Å
O ×4 at 0.1636 0.3692 0.8792; neighbours 1 Si at 1.63 Å, 1 Hf at 2.03 Å, 2 Na at 2.43–2.87 Å
O ×4 at 0.0694 0.0616 0.7190; neighbours 1 Si at 1.64 Å, 1 Hf at 2.02 Å, 2 Na at 2.64–2.98 Å
O ×4 at 0.9560 0.3410 0.5237; neighbours 1 P at 1.55 Å, 1 Hf at 2.06 Å, 1 Na at 2.98 Å
O ×4 at 0.2346 0.3240 0.2308; neighbours 1 Si at 1.62 Å, 1 In at 2.14 Å, 3 Na at 2.45 Å
O ×4 at 0.4268 0.3376 0.5888; neighbours 1 Si at 1.61 Å, 1 In at 2.13 Å, 3 Na at 2.37–2.55 Å
O ×4 at 0.3380 0.0651 0.4289; neighbours 1 P at 1.52 Å, 1 In at 2.27 Å, 3 Na at 2.40–2.68 Å
O ×4 at 0.2659 0.1775 0.7796; neighbours 1 P at 1.55 Å, 1 Hf at 2.17 Å, 3 Na at 2.45–2.67 Å
O ×4 at 0.0845 0.1456 0.4303; neighbours 1 Si at 1.63 Å, 1 Hf at 2.08 Å, 3 Na at 2.49–2.61 Å
O ×4 at 0.1573 0.4184 0.5624; neighbours 1 Si at 1.64 Å, 1 Hf at 2.09 Å, 3 Na at 2.46–2.58 Å
Volume 262.2 Å³ per formula unit, formation energy -58.57 eV per formula unit


# Crystal structures (±0.03 eV per atom)

PCl5
Space group P4/n (No. 85), 24 atoms in the conventional cell
Cell: a = 9.099 Å, c = 7.407 Å
P ×2; neighbours 4 Cl at 1.94 Å
P ×2; neighbours 6 Cl at 2.12–2.16 Å
Cl ×8; neighbours 1 P at 1.94 Å
Cl ×2; neighbours 1 P at 2.12 Å
Cl ×2; neighbours 1 P at 2.16 Å
Cl ×8; neighbours 1 P at 2.14 Å
Volume 153.3 Å³ per formula unit, formation energy -4.52 eV per formula unit

Sr2ZrWO6
Space group Fm-3m (No. 225), 40 atoms in the conventional cell
Cell: a = 8.096 Å
Sr ×8; neighbours 12 O at 2.86 Å
Zr ×4; neighbours 6 O at 2.07 Å
W ×4; neighbours 6 O at 1.98 Å
O ×24; neighbours 1 W at 1.98 Å, 1 Zr at 2.07 Å, 4 Sr at 2.86 Å
Volume 132.7 Å³ per formula unit, formation energy -30.73 eV per formula unit
Same arrangement of atoms: Na2LiSbF6, Sr2YNbO6, Rb2NaCrF6, Sr2NiWO6